Crystal structures (calculated, from a machine-learned potential, ±0.7 kcal/mol per atom)

### Na3ScSnSiP2O12
Space group Cc (No. 9), 240 atoms in the conventional cell
Cell: a = 15.444 Å, b = 8.893 Å, c = 21.895 Å, β = 90.41 °
Na ×4 at 0.5038 0.5150 0.4989; neighbours 6 O at 2.40–2.54 Å
Na ×4 at 0.8338 0.5023 0.8311; neighbours 6 O at 2.38–2.51 Å
Na ×4 at 0.6594 0.9582 0.1645; neighbours 6 O at 2.36–2.60 Å
Na ×4 at 0.5010 0.1394 0.2459; neighbours 7 O at 2.37–2.81 Å
Na ×4 at 0.8155 0.1818 0.2417; neighbours 8 O at 2.38–3.01 Å
Na ×4 at 0.8317 0.1397 0.5731; neighbours 8 O at 2.37–3.01 Å
Na ×4 at 0.6570 0.7008 0.5973; neighbours 7 O at 2.38–2.79 Å
Na ×4 at 0.8511 0.1696 0.9230; neighbours 8 O at 2.34–2.96 Å
Na ×4 at 0.6687 0.6379 0.9078; neighbours 7 O at 2.36–2.69 Å
Sc ×4 at 0.5014 0.5036 0.3552; neighbours 6 O at 2.00–2.19 Å
Sc ×4 at 0.8300 0.5029 0.6871; neighbours 6 O at 1.98–2.16 Å
Sc ×4 at 0.6663 0.0007 0.0201; neighbours 6 O at 1.99–2.14 Å
Si ×4 at 0.6476 0.3502 0.2522; neighbours 4 O at 1.59–1.66 Å
Si ×4 at 0.8360 0.8021 0.5841; neighbours 4 O at 1.60–1.64 Å
Si ×4 at 0.8158 0.8453 0.9182; neighbours 4 O at 1.60–1.65 Å
Sn ×4 at 0.5005 0.4951 0.6479; neighbours 6 O at 1.97–2.12 Å
Sn ×4 at 0.8353 0.4939 0.9800; neighbours 6 O at 1.98–2.12 Å
Sn ×4 at 0.6655 0.0052 0.3147; neighbours 6 O at 1.98–2.09 Å
P ×4 at 0.8515 0.8547 0.2546; neighbours 4 O at 1.51–1.56 Å
P ×4 at 0.5040 0.7923 0.2485; neighbours 4 O at 1.50–1.54 Å
P ×4 at 0.6837 0.3634 0.5781; neighbours 4 O at 1.51–1.55 Å
P ×4 at 0.9791 0.3564 0.5885; neighbours 4 O at 1.51–1.56 Å
P ×4 at 0.5172 0.8594 0.9131; neighbours 4 O at 1.50–1.55 Å
P ×4 at 0.6677 0.2914 0.9218; neighbours 4 O at 1.51–1.56 Å
O ×4 at 0.9001 0.8867 0.3136; neighbours 1 P at 1.52 Å, 1 Sc at 2.08 Å, 1 Na at 2.57 Å
O ×4 at 0.9924 0.1821 0.2999; neighbours 1 P at 1.50 Å, 1 Sc at 2.00 Å, 1 Na at 3.01 Å
O ×4 at 0.5996 0.4010 0.3128; neighbours 1 Si at 1.59 Å, 1 Sc at 2.00 Å, 1 Na at 2.36 Å
O ×4 at 0.5872 0.6179 0.6914; neighbours 1 Si at 1.65 Å, 1 Sn at 1.97 Å, 2 Na at 2.45–2.81 Å
O ×4 at 0.5146 0.2919 0.6874; neighbours 1 P at 1.54 Å, 1 Sn at 2.01 Å
O ×4 at 0.8956 0.0647 0.6998; neighbours 1 P at 1.56 Å, 1 Sn at 2.08 Å, 2 Na at 2.68–3.01 Å
O ×4 at 0.7461 0.3945 0.6303; neighbours 1 P at 1.52 Å, 1 Sc at 2.03 Å, 1 Na at 2.91 Å
O ×4 at 0.8263 0.6965 0.6427; neighbours 1 Si at 1.60 Å, 1 Sc at 1.98 Å, 2 Na at 2.43–2.79 Å
O ×4 at 0.9407 0.4085 0.6481; neighbours 1 P at 1.51 Å, 1 Sc at 2.09 Å, 1 Na at 2.37 Å
O ×4 at 0.9166 0.6117 0.0346; neighbours 1 P at 1.55 Å, 1 Sn at 2.02 Å, 1 Na at 2.71 Å
O ×4 at 0.8440 0.2969 0.0213; neighbours 1 Si at 1.64 Å, 1 Sn at 1.98 Å, 1 Na at 2.44 Å
O ×4 at 0.7226 0.5758 0.0178; neighbours 1 P at 1.55 Å, 1 Sn at 2.07 Å, 1 Na at 2.60 Å
O ×4 at 0.5738 0.9215 0.9629; neighbours 1 P at 1.50 Å, 1 Sc at 2.02 Å
O ×4 at 0.6635 0.2159 0.9836; neighbours 1 P at 1.51 Å, 1 Sc at 2.07 Å, 1 Na at 2.60 Å
O ×4 at 0.7675 0.9137 0.9767; neighbours 1 Si at 1.61 Å, 1 Sc at 1.99 Å, 2 Na at 2.37–2.87 Å
O ×4 at 0.7539 0.1295 0.3572; neighbours 1 Si at 1.65 Å, 1 Sn at 1.98 Å, 2 Na at 2.69–2.75 Å
O ×4 at 0.6738 0.8256 0.3703; neighbours 1 P at 1.54 Å, 1 Sn at 2.01 Å, 1 Na at 2.96 Å
O ×4 at 0.5523 0.0897 0.3501; neighbours 1 P at 1.55 Å, 1 Sn at 2.06 Å, 1 Na at 2.45 Å
O ×4 at 0.9082 0.0729 0.4153; neighbours 1 Si at 1.60 Å, 1 Sc at 2.05 Å, 2 Na at 2.34–2.40 Å
O ×4 at 0.5923 0.6005 0.4149; neighbours 1 P at 1.52 Å, 1 Sc at 2.10 Å, 2 Na at 2.42 Å
O ×4 at 0.5140 0.3125 0.4176; neighbours 1 P at 1.53 Å, 1 Sc at 2.19 Å, 3 Na at 2.44–2.54 Å
O ×4 at 0.5984 0.4517 0.5847; neighbours 1 P at 1.54 Å, 1 Sn at 2.09 Å, 2 Na at 2.41–2.44 Å
O ×4 at 0.9202 0.9136 0.5851; neighbours 1 Si at 1.64 Å, 1 Sn at 1.98 Å, 2 Na at 2.44–2.46 Å
O ×4 at 0.9855 0.1817 0.5883; neighbours 1 P at 1.56 Å, 1 Sn at 2.12 Å, 3 Na at 2.42–2.66 Å
O ×4 at 0.7438 0.5823 0.7487; neighbours 1 Si at 1.60 Å, 1 Sc at 2.03 Å, 2 Na at 2.38 Å
O ×4 at 0.9248 0.6044 0.7475; neighbours 1 P at 1.53 Å, 1 Sc at 2.16 Å, 3 Na at 2.47–2.55 Å
O ×4 at 0.8483 0.3143 0.7465; neighbours 1 P at 1.51 Å, 1 Sc at 2.14 Å, 2 Na at 2.39–2.51 Å
O ×4 at 0.9233 0.4177 0.9161; neighbours 1 P at 1.54 Å, 1 Sn at 2.07 Å, 2 Na at 2.43–2.48 Å
O ×4 at 0.7530 0.3839 0.9163; neighbours 1 P at 1.56 Å, 1 Sn at 2.12 Å, 3 Na at 2.44–2.61 Å
O ×4 at 0.8213 0.6619 0.9204; neighbours 1 Si at 1.63 Å, 1 Sn at 1.99 Å, 2 Na at 2.38–2.42 Å
O ×4 at 0.5692 0.0790 0.0816; neighbours 1 P at 1.51 Å, 1 Sc at 2.14 Å, 2 Na at 2.40–2.52 Å
O ×4 at 0.7509 0.0898 0.0844; neighbours 1 Si at 1.63 Å, 1 Sc at 2.07 Å, 3 Na at 2.38–2.55 Å
O ×4 at 0.6686 0.8047 0.0756; neighbours 1 P at 1.51 Å, 1 Sc at 2.12 Å, 2 Na at 2.38–2.57 Å
O ×4 at 0.7600 0.9243 0.2554; neighbours 1 P at 1.54 Å, 1 Sn at 2.09 Å, 2 Na at 2.46–2.54 Å
O ×4 at 0.5858 0.8905 0.2546; neighbours 1 P at 1.54 Å, 1 Sn at 2.07 Å, 2 Na at 2.36–2.58 Å
O ×4 at 0.6552 0.1641 0.2488; neighbours 1 Si at 1.66 Å, 1 Sn at 2.03 Å, 3 Na at 2.39–2.60 Å
Volume 250.6 Å³ per formula unit, formation energy -1265 kcal/mol

### Na3ScTaSi2PO12
Space group Cc (No. 9), 240 atoms in the conventional cell
Cell: a = 15.280 Å, b = 26.819 Å, c = 9.021 Å, β = 123.19 °
Na ×4 at 0.8253 0.6967 0.8867; neighbours 6 O at 2.27–2.79 Å
Na ×4 at 0.1918 0.6132 0.0664; neighbours 5 O at 2.28–2.47 Å
Na ×4 at 0.1872 0.9484 0.0704; neighbours 5 O at 2.27–2.47 Å
Na ×4 at 0.9831 0.5363 0.7289; neighbours 8 O at 2.39–2.80 Å
Na ×4 at 0.9783 0.8711 0.7209; neighbours 8 O at 2.36–2.89 Å
Na ×4 at 0.4823 0.7043 0.7284; neighbours 8 O at 2.39–2.85 Å
Na ×4 at 0.8246 0.6359 0.3917; neighbours 6 O at 2.27–2.74 Å
Na ×4 at 0.8334 0.9771 0.3323; neighbours 6 O at 2.31–2.61 Å
Na ×4 at 0.6877 0.7811 0.0709; neighbours 5 O at 2.26–2.45 Å
Sc ×4 at 0.4011 0.7486 0.9416; neighbours 6 O at 1.96–2.22 Å
Sc ×4 at 0.9010 0.5813 0.9409; neighbours 6 O at 1.96–2.22 Å
Sc ×4 at 0.9012 0.9132 0.9441; neighbours 6 O at 1.95–2.21 Å
Ta ×4 at 0.6020 0.7495 0.5575; neighbours 6 O at 1.88–2.11 Å
Ta ×4 at 0.1020 0.5820 0.5570; neighbours 6 O at 1.89–2.11 Å
Ta ×4 at 0.1015 0.9154 0.5566; neighbours 6 O at 1.88–2.12 Å
Si ×4 at 0.8593 0.7946 0.7575; neighbours 4 O at 1.58–1.67 Å
Si ×4 at 0.3583 0.6293 0.7571; neighbours 4 O at 1.58–1.67 Å
Si ×4 at 0.3582 0.9617 0.7571; neighbours 4 O at 1.58–1.67 Å
Si ×4 at 0.1383 0.7974 0.7324; neighbours 4 O at 1.59–1.67 Å
Si ×4 at 0.6391 0.6309 0.7327; neighbours 4 O at 1.59–1.67 Å
Si ×4 at 0.6389 0.9634 0.7316; neighbours 4 O at 1.59–1.67 Å
P ×4 at 0.5059 0.8209 0.7509; neighbours 4 O at 1.50–1.56 Å
P ×4 at 0.0068 0.6536 0.7517; neighbours 4 O at 1.50–1.56 Å
P ×4 at 0.0032 0.9875 0.7490; neighbours 4 O at 1.50–1.56 Å
O ×4 at 0.6320 0.6924 0.7131; neighbours 1 Si at 1.66 Å, 1 Ta at 1.95 Å, 2 Na at 2.39–2.47 Å
O ×4 at 0.1341 0.5250 0.7115; neighbours 1 Si at 1.66 Å, 1 Ta at 1.94 Å, 2 Na at 2.41–2.61 Å
O ×4 at 0.1310 0.8590 0.7141; neighbours 1 Si at 1.66 Å, 1 Ta at 1.95 Å, 2 Na at 2.39–2.48 Å
O ×4 at 0.3461 0.6874 0.7796; neighbours 1 Si at 1.60 Å, 1 Sc at 2.05 Å, 2 Na at 2.26–2.41 Å
O ×4 at 0.8470 0.5202 0.7776; neighbours 1 Si at 1.60 Å, 1 Sc at 2.05 Å, 2 Na at 2.27–2.39 Å
O ×4 at 0.8486 0.8531 0.7786; neighbours 1 Si at 1.60 Å, 1 Sc at 2.04 Å, 2 Na at 2.28–2.36 Å
O ×4 at 0.9552 0.6869 0.5924; neighbours 1 P at 1.50 Å, 1 Sc at 2.07 Å, 1 Na at 2.27 Å
O ×4 at 0.4482 0.5204 0.5887; neighbours 1 P at 1.50 Å, 1 Sc at 2.09 Å, 1 Na at 2.31 Å
O ×4 at 0.4538 0.8539 0.5910; neighbours 1 P at 1.50 Å, 1 Sc at 2.08 Å, 1 Na at 2.27 Å
O ×4 at 0.0698 0.6841 0.9269; neighbours 1 P at 1.56 Å, 1 Ta at 2.04 Å, 1 Na at 2.47 Å
O ×4 at 0.5679 0.5189 0.9227; neighbours 1 P at 1.56 Å, 1 Ta at 2.04 Å, 1 Na at 2.45 Å
O ×4 at 0.5683 0.8516 0.9255; neighbours 1 P at 1.56 Å, 1 Ta at 2.04 Å, 1 Na at 2.45 Å
O ×4 at 0.7491 0.7662 0.6993; neighbours 1 Si at 1.65 Å, 1 Ta at 1.93 Å, 1 Na at 2.35 Å
O ×4 at 0.2489 0.5995 0.6943; neighbours 1 Si at 1.65 Å, 1 Ta at 1.94 Å, 1 Na at 2.38 Å
O ×4 at 0.2481 0.9333 0.7008; neighbours 1 Si at 1.65 Å, 1 Ta at 1.94 Å, 1 Na at 2.36 Å
O ×4 at 0.2551 0.7819 0.8027; neighbours 1 Si at 1.59 Å, 1 Sc at 2.07 Å, 2 Na at 2.39–2.43 Å
O ×4 at 0.7553 0.6148 0.8009; neighbours 1 Si at 1.59 Å, 1 Sc at 2.07 Å, 2 Na at 2.38–2.43 Å
O ×4 at 0.7543 0.9458 0.7998; neighbours 1 Si at 1.59 Å, 1 Sc at 2.07 Å, 2 Na at 2.33–2.38 Å
O ×4 at 0.8900 0.7889 0.6171; neighbours 1 Si at 1.58 Å, 1 Sc at 1.96 Å, 1 Na at 2.49 Å
O ×4 at 0.3910 0.6247 0.6188; neighbours 1 Si at 1.58 Å, 1 Sc at 1.95 Å, 1 Na at 2.44 Å
O ×4 at 0.3880 0.9556 0.6157; neighbours 1 Si at 1.58 Å, 1 Sc at 1.96 Å, 1 Na at 2.49 Å
O ×4 at 0.1112 0.7849 0.8847; neighbours 1 Si at 1.67 Å, 1 Ta at 1.88 Å, 1 Na at 2.89 Å
O ×4 at 0.6128 0.6192 0.8867; neighbours 1 Si at 1.67 Å, 1 Ta at 1.88 Å, 1 Na at 2.85 Å
O ×4 at 0.6109 0.9524 0.8833; neighbours 1 Si at 1.67 Å, 1 Ta at 1.89 Å, 1 Na at 2.80 Å
O ×4 at 0.9495 0.7653 0.9419; neighbours 1 Si at 1.67 Å, 1 Ta at 2.00 Å, 2 Na at 2.49 Å
O ×4 at 0.4488 0.5994 0.9394; neighbours 1 Si at 1.67 Å, 1 Ta at 2.01 Å, 2 Na at 2.46–2.53 Å
O ×4 at 0.4493 0.9329 0.9420; neighbours 1 Si at 1.67 Å, 1 Ta at 2.01 Å, 2 Na at 2.49–2.51 Å
O ×4 at 0.0562 0.7726 0.5460; neighbours 1 Si at 1.59 Å, 1 Sc at 2.09 Å, 2 Na at 2.38–2.51 Å
O ×4 at 0.5564 0.6055 0.5480; neighbours 1 Si at 1.59 Å, 1 Sc at 2.08 Å, 2 Na at 2.38–2.58 Å
O ×4 at 0.5556 0.9393 0.5446; neighbours 1 Si at 1.59 Å, 1 Sc at 2.08 Å, 2 Na at 2.43–2.51 Å
O ×4 at 0.5886 0.7875 0.7488; neighbours 1 P at 1.56 Å, 1 Ta at 2.11 Å, 2 Na at 2.44–2.71 Å
O ×4 at 0.0890 0.6201 0.7484; neighbours 1 P at 1.56 Å, 1 Ta at 2.11 Å, 2 Na at 2.41–2.72 Å
O ×4 at 0.0842 0.9538 0.7443; neighbours 1 P at 1.55 Å, 1 Ta at 2.12 Å, 2 Na at 2.47–2.69 Å
O ×4 at 0.4253 0.7874 0.7498; neighbours 1 P at 1.52 Å, 1 Sc at 2.22 Å, 2 Na at 2.44–2.79 Å
O ×4 at 0.9254 0.6204 0.7490; neighbours 1 P at 1.52 Å, 1 Sc at 2.22 Å, 2 Na at 2.47–2.74 Å
O ×4 at 0.9243 0.9555 0.7577; neighbours 1 P at 1.52 Å, 1 Sc at 2.21 Å, 2 Na at 2.49–2.58 Å
Volume 257.8 Å³ per formula unit, formation energy -1375 kcal/mol